Crystal structures (calculated, from a machine-learned potential, ±0.03 eV/atom)

Mg4YSi4O12
Space group Cc (No. 9), 168 atoms in the conventional cell
Cell: a = 19.528 Å, b = 11.592 Å, c = 13.832 Å, β = 134.40 °
Y ×4 at 0.5743 0.8422 0.8966
Y ×4 at 0.1435 0.9990 0.0683
Mg ×4 at 0.8257 0.2959 0.0241
Mg ×4 at 0.8341 0.8416 0.8909
Mg ×4 at 0.4376 0.5464 0.1189
Mg ×4 at 0.3089 0.0752 0.9687
Mg ×4 at 0.6522 0.7074 0.7642
Mg ×4 at 0.1167 0.2572 0.2024
Mg ×4 at 0.4259 0.9646 0.2783
Mg ×4 at 0.7668 0.9526 0.6363
Si ×4 at 0.6024 0.9451 0.6274
Si ×4 at 0.3334 0.1906 0.2680
Si ×4 at 0.1369 0.9566 0.8351
Si ×4 at 0.9393 0.1716 0.2894
Si ×4 at 0.4352 0.8685 0.9832
Si ×4 at 0.3082 0.3229 0.0679
Si ×4 at 0.7734 0.1023 0.8222
Si ×4 at 0.4851 0.1407 0.1151
O ×4 at 0.5958 0.6671 0.9765
O ×4 at 0.0700 0.1480 0.0545
O ×4 at 0.5681 0.9628 0.3923
O ×4 at 0.6272 0.9188 0.5300
O ×4 at 0.1856 0.8274 0.8668
O ×4 at 0.1710 0.9582 0.2652
O ×4 at 0.0330 0.1463 0.4470
O ×4 at 0.3976 0.1978 0.7230
O ×4 at 0.4458 0.0746 0.1763
O ×4 at 0.8292 0.0030 0.8208
O ×4 at 0.9883 0.2868 0.1105
O ×4 at 0.7527 0.7193 0.9600
O ×4 at 0.3541 0.9301 0.9685
O ×4 at 0.3711 0.3979 0.0557
O ×4 at 0.8216 0.1367 0.9704
O ×4 at 0.8917 0.6816 0.9615
O ×4 at 0.6911 0.8458 0.7345
O ×4 at 0.1597 0.4334 0.2244
O ×4 at 0.2981 0.0626 0.1961
O ×4 at 0.3758 0.7322 0.7200
O ×4 at 0.2271 0.4029 0.0383
O ×4 at 0.5052 0.9504 0.9817
O ×4 at 0.5457 0.2422 0.2289
O ×4 at 0.7514 0.2249 0.7405
Volume 279.7 Å³ per formula unit, formation energy -2.573 eV/atom

Rb2Cd3B16O28
Space group C2/c (No. 15), 196 atoms in the conventional cell
Cell: a = 21.406 Å, b = 7.656 Å, c = 13.311 Å, β = 91.86 °
Rb ×8 at 0.2497 0.4682 0.4076
Cd ×4 at 0.0000 0.7417 0.7500
Cd ×8 at 0.4991 0.7416 0.6023
B ×8 at 0.4230 0.4177 0.9117
B ×8 at 0.4038 0.5755 0.7403
B ×8 at 0.0922 0.5796 0.5877
B ×8 at 0.4043 0.9198 0.7465
B ×8 at 0.4136 0.4088 0.5782
B ×8 at 0.4313 0.0812 0.5762
B ×8 at 0.1900 0.4719 0.6598
B ×8 at 0.3121 0.5477 0.1515
O ×8 at 0.4312 0.5564 0.5127
O ×8 at 0.4228 0.2543 0.8720
O ×8 at 0.4383 0.4506 0.6787
O ×8 at 0.0588 0.2536 0.4606
O ×8 at 0.4266 0.0611 0.6774
O ×8 at 0.4230 0.7507 0.7096
O ×8 at 0.0650 0.4543 0.6555
O ×8 at 0.1601 0.5569 0.5828
O ×8 at 0.0784 0.0592 0.6511
O ×8 at 0.3361 0.4561 0.2304
O ×8 at 0.1636 0.5668 0.2480
O ×8 at 0.3461 0.3879 0.5752
O ×8 at 0.4341 0.9388 0.5150
O ×8 at 0.2496 0.4131 0.6423
Volume 545.1 Å³ per formula unit, formation energy -2.583 eV/atom

Dy2S3O12
Space group Pbcn (No. 60), 68 atoms in the conventional cell
Cell: a = 12.712 Å, b = 9.234 Å, c = 9.310 Å
Dy ×8 at 0.6188 0.7506 0.9613
S ×4 at 0.5000 0.0342 0.7500
S ×8 at 0.6463 0.6036 0.6137
O ×8 at 0.5400 0.6578 0.5856
O ×8 at 0.7193 0.6702 0.5111
O ×8 at 0.9437 0.6260 0.6476
O ×8 at 0.6777 0.6405 0.7608
O ×8 at 0.5763 0.9430 0.8259
O ×8 at 0.8513 0.9460 0.5968
Volume 273.2 Å³ per formula unit, formation energy -2.407 eV/atom

MgEr2S4
Space group P-1 (No. 2), 28 atoms in the conventional cell
Cell: a = 7.300 Å, b = 8.603 Å, c = 11.492 Å, α = 100.24 °, β = 96.43 °, γ = 91.00 °
Er ×2 at 0.8596 0.2921 0.6554
Er ×2 at 0.7502 0.1270 0.9979
Er ×2 at 0.6327 0.4499 0.3376
Er ×2 at 0.6396 0.9727 0.3500
Mg ×2 at 0.8632 0.7937 0.6859
Mg ×2 at 0.7539 0.6079 0.9926
S ×2 at 0.8929 0.3520 0.8833
S ×2 at 0.8897 0.8397 0.8959
S ×2 at 0.8433 0.2305 0.3989
S ×2 at 0.7982 0.7166 0.3643
S ×2 at 0.7020 0.0081 0.6049
S ×2 at 0.6981 0.5421 0.6010
S ×2 at 0.5958 0.9265 0.1241
S ×2 at 0.5935 0.3978 0.1091
Volume 176.3 Å³ per formula unit, formation energy -2.011 eV/atom

---

Crystal structures (±3 kJ/mol per atom)

### MgCo4O6
Space group Cmc2_1 (No. 36), 44 atoms in the conventional cell
Cell: a = 2.836 Å, b = 9.663 Å, c = 14.938 Å
Mg ×4 at 0.5000 0.1428 0.7568
Co ×4 at 0.5000 0.3599 0.0452
Co ×4 at 0.0000 0.3970 0.6449
Co ×4 at 0.0000 0.1285 0.9547
Co ×4 at 0.5000 0.1021 0.3628
O ×4 at 0.0000 0.4971 0.4896
O ×4 at 0.0000 0.0467 0.8397
O ×4 at 0.5000 0.4595 0.1618
O ×4 at 0.5000 0.2559 0.9237
O ×4 at 0.0000 0.2079 0.0738
O ×4 at 0.0000 0.2971 0.7469
Volume 102.3 Å³ per formula unit, formation energy -1602 kJ/mol

### Ba2NdNbO6
Space group C2/m (No. 12), 20 atoms in the conventional cell
Cell: a = 10.405 Å, b = 6.010 Å, c = 6.072 Å, β = 125.32 °
Ba ×4 at 0.2511 0.5000 0.2551
Nd ×2 at 0.0000 0.0000 0.0000
Nb ×2 at 0.5000 0.0000 0.5000
O ×8 at 0.9671 0.2666 0.6964
O ×4 at 0.7696 0.5000 0.2085
Volume 154.9 Å³ per formula unit, formation energy -3245 kJ/mol

### CaMnGeO4
Space group Pnma (No. 62), 28 atoms in the conventional cell
Cell: a = 11.285 Å, b = 6.507 Å, c = 5.080 Å
Ca ×4 at 0.2758 0.2500 0.5116
Mn ×4 at 0.5000 0.0000 0.0000
Ge ×4 at 0.0864 0.2500 0.0756
O ×4 at 0.0852 0.2500 0.7339
O ×4 at 0.4467 0.2500 0.2626
O ×8 at 0.1538 0.0367 0.2276
Volume 93.3 Å³ per formula unit, formation energy -1712 kJ/mol

### SmGd3Al4O12
Space group Pm (No. 6), 20 atoms in the conventional cell
Cell: a = 5.235 Å, b = 7.411 Å, c = 5.278 Å, β = 90.05 °
Sm ×1 at 0.4930 0.5000 0.4662
Gd ×1 at 0.0081 0.5000 0.9625
Gd ×1 at 0.5081 0.0000 0.5383
Gd ×1 at 0.9926 0.0000 0.0373
Al ×2 at 0.4997 0.2495 0.0006
Al ×2 at 0.0003 0.7506 0.4996
O ×1 at 0.5716 0.5000 0.0112
O ×1 at 0.9326 0.5000 0.5143
O ×1 at 0.4286 0.0000 0.9865
O ×1 at 0.0719 0.0000 0.4851
O ×2 at 0.2145 0.2874 0.2142
O ×2 at 0.2831 0.7140 0.7164
O ×2 at 0.7836 0.7882 0.7839
O ×2 at 0.7155 0.2118 0.2846
Volume 204.8 Å³ per formula unit, formation energy -7183 kJ/mol